Crystal structures (calculated, ±0.03 eV/atom)

K2V3P4O17
Space group Pna2_1 (No. 33), 104 atoms in the conventional cell
Cell: a = 17.400 Å, b = 11.253 Å, c = 7.218 Å
K ×4; neighbours 12 O at 2.96–3.54 Å
K ×4; neighbours 10 O at 2.68–3.54 Å
V ×4; neighbours 6 O at 1.60–2.36 Å
V ×4; neighbours 5 O at 1.59–1.97 Å
V ×4; neighbours 6 O at 1.61–2.07 Å
P ×4; neighbours 4 O at 1.51–1.61 Å
P ×4; neighbours 4 O at 1.50–1.60 Å
P ×4; neighbours 4 O at 1.50–1.61 Å
P ×4; neighbours 4 O at 1.50–1.60 Å
O ×4; neighbours 1 P at 1.50 Å, 1 V at 1.99 Å, 1 K at 2.73 Å
O ×4; neighbours 2 P at 1.61 Å, 1 K at 3.01 Å
O ×4; neighbours 1 P at 1.50 Å, 1 V at 1.98 Å, 1 K at 2.90 Å
O ×4; neighbours 1 P at 1.51 Å, 1 V at 1.97 Å, 1 K at 3.03 Å
O ×4; neighbours 2 P at 1.60 Å, 1 K at 3.16 Å
O ×4; neighbours 1 P at 1.51 Å, 1 V at 1.95 Å, 1 K at 3.34 Å
O ×4; neighbours 1 P at 1.52 Å, 1 V at 1.97 Å, 1 K at 3.26 Å
O ×4; neighbours 1 P at 1.51 Å, 1 V at 1.98 Å, 1 K at 2.68 Å
O ×4; neighbours 1 P at 1.51 Å, 1 V at 1.98 Å, 1 K at 3.05 Å
O ×4; neighbours 1 P at 1.50 Å, 1 V at 1.99 Å, 2 K at 3.14–3.40 Å
O ×4; neighbours 2 V at 1.59–2.36 Å, 2 K at 3.23–3.54 Å
O ×4; neighbours 1 P at 1.51 Å, 1 V at 1.99 Å, 2 K at 3.08–3.38 Å
O ×4; neighbours 1 V at 1.60 Å, 1 K at 2.96 Å
O ×4; neighbours 1 P at 1.51 Å, 1 V at 1.99 Å, 2 K at 3.29–3.33 Å
O ×4; neighbours 2 V at 1.61–2.07 Å
O ×4; neighbours 1 P at 1.52 Å, 1 V at 1.95 Å, 2 K at 3.36–3.54 Å
O ×4; neighbours 1 P at 1.51 Å, 1 V at 1.99 Å, 2 K at 3.27 Å
Volume 353.3 Å³ per formula unit, formation energy -2.574 eV/atom

KW6P2O22
Space group Pm (No. 6), 31 atoms in the conventional cell
Cell: a = 6.657 Å, b = 5.350 Å, c = 11.887 Å, β = 92.62 °
K ×1; neighbours 12 O at 2.66–3.36 Å
P ×1; neighbours 4 O at 1.52–1.54 Å
P ×1; neighbours 4 O at 1.52–1.55 Å
W ×1; neighbours 6 O at 1.79–2.07 Å
W ×1; neighbours 6 O at 1.78–2.06 Å
W ×1; neighbours 6 O at 1.82–2.04 Å
W ×1; neighbours 6 O at 1.82–2.02 Å
W ×1; neighbours 6 O at 1.87–1.98 Å
W ×1; neighbours 6 O at 1.86–1.99 Å
O ×2; neighbours 1 P at 1.52 Å, 1 W at 2.04 Å, 1 K at 3.25 Å
O ×2; neighbours 1 P at 1.52 Å, 1 W at 2.07 Å, 1 K at 2.83 Å
O ×1; neighbours 1 P at 1.54 Å, 1 W at 2.04 Å, 1 K at 2.68 Å
O ×1; neighbours 1 P at 1.55 Å, 1 W at 2.06 Å, 2 K at 2.78 Å
O ×2; neighbours 2 W at 1.79–2.01 Å
O ×2; neighbours 2 W at 1.81–2.02 Å, 1 K at 3.00 Å
O ×1; neighbours 1 P at 1.53 Å, 1 W at 2.04 Å, 1 K at 2.66 Å
O ×1; neighbours 1 P at 1.53 Å, 1 W at 2.02 Å, 2 K at 3.36 Å
O ×1; neighbours 2 W at 1.84–1.90 Å
O ×1; neighbours 2 W at 1.84–1.90 Å
O ×2; neighbours 2 W at 1.82–1.94 Å
O ×2; neighbours 2 W at 1.82–1.94 Å
O ×1; neighbours 2 W at 1.79–1.98 Å
O ×1; neighbours 2 W at 1.78–1.99 Å
O ×2; neighbours 2 W at 1.86 Å
Volume 422.9 Å³ per formula unit, formation energy -2.309 eV/atom

KW8P4O32
Space group Cm (No. 8), 90 atoms in the conventional cell
Cell: a = 13.311 Å, b = 10.640 Å, c = 10.093 Å, β = 119.88 °
K ×2; neighbours 12 O at 2.64–3.33 Å
P ×2; neighbours 4 O at 1.52 Å
P ×2; neighbours 4 O at 1.51–1.54 Å
P ×4; neighbours 4 O at 1.51–1.54 Å
W ×2; neighbours 6 O at 1.87–2.01 Å
W ×2; neighbours 6 O at 1.87–1.98 Å
W ×4; neighbours 6 O at 1.87–1.99 Å
W ×2; neighbours 6 O at 1.81–2.03 Å
W ×2; neighbours 6 O at 1.81–2.05 Å
W ×4; neighbours 6 O at 1.81–2.03 Å
O ×2; neighbours 1 P at 1.54 Å, 1 W at 2.03 Å, 1 K at 2.66 Å
O ×2; neighbours 1 P at 1.53 Å, 1 W at 1.99 Å
O ×4; neighbours 1 P at 1.54 Å, 1 W at 2.02 Å, 1 K at 2.77 Å
O ×4; neighbours 1 P at 1.51 Å, 1 W at 2.02 Å
O ×4; neighbours 1 P at 1.53 Å, 1 W at 2.05 Å, 1 K at 2.79 Å
O ×4; neighbours 1 P at 1.52 Å, 1 W at 2.03 Å, 1 K at 3.33 Å
O ×4; neighbours 1 P at 1.51 Å, 1 W at 2.01 Å
O ×4; neighbours 2 W at 1.83–1.96 Å, 1 K at 3.04 Å
O ×4; neighbours 2 W at 1.81–1.95 Å
O ×4; neighbours 2 W at 1.81–1.94 Å
O ×4; neighbours 2 W at 1.81–1.95 Å
O ×2; neighbours 2 W at 1.84–1.89 Å
O ×2; neighbours 2 W at 1.85–1.90 Å
O ×4; neighbours 2 W at 1.84–1.90 Å
O ×4; neighbours 2 W at 1.87 Å
O ×4; neighbours 2 W at 1.87 Å
O ×2; neighbours 1 P at 1.52 Å, 1 W at 1.98 Å
O ×2; neighbours 1 P at 1.53 Å, 1 W at 2.01 Å, 1 K at 2.64 Å
O ×4; neighbours 1 P at 1.53 Å, 1 W at 1.99 Å, 1 K at 3.31 Å
Volume 619.8 Å³ per formula unit, formation energy -2.309 eV/atom

KWP2O8
Space group P2_1/c (No. 14), 48 atoms in the conventional cell
Cell: a = 5.044 Å, b = 11.717 Å, c = 12.448 Å, β = 112.90 °
K ×4; neighbours 10 O at 2.58–3.34 Å
P ×4; neighbours 4 O at 1.50–1.60 Å
P ×4; neighbours 4 O at 1.47–1.62 Å
W ×4; neighbours 6 O at 1.70–2.13 Å
O ×4; neighbours 1 P at 1.47 Å, 3 K at 2.58–3.26 Å
O ×4; neighbours 2 P at 1.60–1.62 Å, 1 K at 2.93 Å
O ×4; neighbours 1 P at 1.50 Å, 1 W at 2.13 Å, 1 K at 3.14 Å
O ×4; neighbours 1 P at 1.52 Å, 1 W at 2.02 Å
O ×4; neighbours 1 W at 1.70 Å, 2 K at 2.76–3.14 Å
O ×4; neighbours 1 P at 1.53 Å, 1 W at 2.01 Å, 1 K at 2.81 Å
O ×4; neighbours 1 P at 1.51 Å, 1 W at 2.01 Å, 1 K at 3.34 Å
O ×4; neighbours 1 P at 1.53 Å, 1 W at 2.01 Å, 1 K at 3.04 Å
Volume 169.4 Å³ per formula unit, formation energy -2.419 eV/atom

KYP2O7
Space group Cmcm (No. 63), 44 atoms in the conventional cell
Cell: a = 5.716 Å, b = 9.138 Å, c = 12.132 Å
K ×4; neighbours 10 O at 2.96–3.19 Å
Y ×4; neighbours 6 O at 2.20–2.25 Å
P ×8; neighbours 4 O at 1.50–1.62 Å
O ×16; neighbours 1 P at 1.51 Å, 1 Y at 2.25 Å, 2 K at 3.00–3.19 Å
O ×8; neighbours 1 P at 1.50 Å, 1 Y at 2.20 Å
O ×4; neighbours 2 P at 1.62 Å, 2 K at 2.96 Å
Volume 158.4 Å³ per formula unit, formation energy -3.027 eV/atom

KYP4O12
Space group P2_1 (No. 4), 36 atoms in the conventional cell
Cell: a = 7.189 Å, b = 8.250 Å, c = 7.819 Å, β = 91.69 °
K ×2; neighbours 9 O at 2.72–3.51 Å
Y ×2; neighbours 8 O at 2.27–2.41 Å
P ×2; neighbours 4 O at 1.48–1.60 Å
P ×2; neighbours 4 O at 1.48–1.58 Å
P ×2; neighbours 4 O at 1.48–1.60 Å
P ×2; neighbours 4 O at 1.48–1.59 Å
O ×2; neighbours 1 P at 1.48 Å, 1 Y at 2.38 Å, 1 K at 2.72 Å
O ×2; neighbours 1 P at 1.48 Å, 1 Y at 2.35 Å, 1 K at 2.80 Å
O ×2; neighbours 2 P at 1.58 Å
O ×2; neighbours 1 P at 1.49 Å, 1 Y at 2.34 Å, 1 K at 2.83 Å
O ×2; neighbours 1 P at 1.48 Å, 1 Y at 2.39 Å, 1 K at 2.74 Å
O ×2; neighbours 2 P at 1.58 Å, 1 K at 3.51 Å
O ×2; neighbours 1 P at 1.48 Å, 1 Y at 2.40 Å, 1 K at 2.85 Å
O ×2; neighbours 1 P at 1.48 Å, 1 Y at 2.27 Å, 1 K at 2.97 Å
O ×2; neighbours 2 P at 1.59 Å
O ×2; neighbours 2 P at 1.59 Å
O ×2; neighbours 1 P at 1.48 Å, 1 Y at 2.30 Å, 1 K at 3.10 Å
O ×2; neighbours 1 P at 1.48 Å, 1 Y at 2.41 Å, 1 K at 2.75 Å
Volume 231.8 Å³ per formula unit, formation energy -2.796 eV/atom